Crystal structures of Cr2Se3 (computed, ±3 kJ/mol)

A) P-1, 97.2 Å³ per formula unit, energy above the lowest 4.0 kJ/mol
   Cr: 6 Se at 2.43–2.65 Å
   Se: 3 to 5 Cr at 2.43–2.65 Å

B) P-1, 97.1 Å³ per formula unit, energy above the lowest 5.0 kJ/mol
   Cr: 6 Se at 2.45–2.60 Å
   Se: 3 to 5 Cr at 2.45–2.60 Å

C) R-3, 97.6 Å³ per formula unit, energy above the lowest 0.0 kJ/mol
   Cr: 6 Se at 2.50–2.55 Å
   Se: 4 Cr at 2.50–2.55 Å


Crystal structures of Cr2TiSe4 (±7 meV/atom)

a) Cm, 133.2 Å³ per formula unit, relative energy 0 meV/atom; a = 13.255 Å, b = 3.567 Å, c = 6.284 Å, β = 116.3 °
   Ti (0.244, 0.000, 0.209): 6 Se at 2.51–2.67 Å
   Cr (0.257, 0.500, 0.786): 6 Se at 2.51–2.59 Å
   Cr (0.499, 0.000, 0.500): 6 Se at 2.55–2.58 Å
   Se (0.366, 0.500, 0.531): 3 Cr at 2.58 Å, 2 Ti at 2.65 Å
   Se (0.135, 0.000, 0.480): 4 Cr at 2.58 Å, 1 Ti at 2.67 Å
   Se (0.385, 0.000, 0.045): 3 Cr at 2.51–2.57 Å, 1 Ti at 2.51 Å
   Se (0.114, 0.500, 0.950): 2 Ti at 2.51 Å, 2 Cr at 2.52–2.55 Å

b) C2/m, 135.7 Å³ per formula unit, relative energy 13 meV/atom; a = 13.377 Å, b = 3.601 Å, c = 6.389 Å, β = 118.2 °
   Ti (0.500, 0.500, 0.000): 6 Se at 2.56–2.60 Å
   Cr (0.741, 0.000, 0.726): 6 Se at 2.49–2.61 Å
   Se (0.876, 0.000, 0.548): 3 Cr at 2.49–2.54 Å, 1 Ti at 2.56 Å
   Se (0.633, 0.000, 0.968): 3 Cr at 2.57–2.61 Å, 2 Ti at 2.60 Å